Crystal structure (computed, machine-learned potential, ±5 kJ/mol per atom)

CeIr3
Space group P6_3/mmc (No. 194), 24 atoms in the conventional cell
Cell: a = 5.286 Å, c = 17.431 Å
Ce ×4 at 0.6667 0.3333 0.4582; neighbours 12 Ir at 3.03–3.30 Å, 4 Ce at 3.38–3.63 Å
Ce ×2 at 0.6667 0.3333 0.2500; neighbours 18 Ir at 3.05–3.41 Å, 2 Ce at 3.63 Å
Ir ×12 at 0.8325 0.6650 0.8737; neighbours 7 Ir at 2.63–2.68 Å, 5 Ce at 3.03–3.41 Å
Ir ×2 at 0.6667 0.3333 0.7500; neighbours 9 Ir at 2.64–3.05 Å, 3 Ce at 3.05 Å
Ir ×2 at 0.0000 0.0000 0.7500; neighbours 9 Ir at 2.65–3.05 Å, 3 Ce at 3.05 Å
Ir ×2 at 0.0000 0.0000 0.0000; neighbours 6 Ir at 2.68 Å, 6 Ce at 3.14 Å
Volume 70.3 Å³ per formula unit, formation energy -228 kJ/mol